## Relaxed crystal structure (calculated, from a machine-learned potential, ±0.03 eV per atom)

### SiO2
Space group P-3m1 (No. 164), 3 atoms in the conventional cell
Cell: a = 2.662 Å, c = 4.583 Å
Si ×1; neighbours 6 O at 1.78 Å, 6 Si at 2.66 Å
O ×2; neighbours 3 Si at 1.78 Å
Volume 28.1 Å³ per formula unit, formation energy -8.59 eV per formula unit

---

## Relaxed crystal structures (±3 kJ/mol per atom)

### SiO2
Space group Fdd2 (No. 43), 96 atoms in the conventional cell
Cell: a = 5.902 Å, b = 19.284 Å, c = 8.593 Å
Si ×16 at 0.4857 0.5728 0.1219
Si ×16 at 0.3625 0.5607 0.4131
O ×8 at 0.5000 0.5000 0.0119
O ×16 at 0.8030 0.6362 0.5613
O ×16 at 0.7090 0.4673 0.2419
O ×16 at 0.5300 0.3548 0.7870
O ×8 at 0.7500 0.2500 0.2493
Volume 30.6 Å³ per formula unit, formation energy -821 kJ/mol

### SiO2
Space group P1 (No. 1), 96 atoms in the conventional cell
Cell: a = 5.053 Å, b = 17.149 Å, c = 21.289 Å, α = 89.86 °, β = 89.89 °, γ = 81.83 °
Si: neighbours 4 O at 1.60–1.62 Å
O: neighbours 2 Si at 1.60–1.62 Å
Volume 57.1 Å³ per formula unit, formation energy -914 kJ/mol

### SiO2
Space group P4/nmm (No. 129), 144 atoms in the conventional cell, origin choice 2
Cell: a = 18.368 Å, c = 9.295 Å
Si ×16 at 0.5543 0.0666 0.3372
Si ×16 at 0.6656 0.9535 0.8400
Si ×16 at 0.8344 0.0648 0.0874
O ×8 at 0.6329 0.1329 0.0000
O ×8 at 0.7500 0.0795 0.1165
O ×8 at 0.8778 0.8778 0.8375
O ×16 at 0.8453 0.9913 0.9952
O ×8 at 0.7500 0.9377 0.8104
O ×8 at 0.4202 0.9202 0.5000
O ×16 at 0.3646 0.9928 0.2836
O ×16 at 0.4437 0.8749 0.2389
O ×8 at 0.5063 0.9937 0.3263
Volume 65.3 Å³ per formula unit, formation energy -911 kJ/mol

### SiO2
Space group P-1 (No. 2), 48 atoms in the conventional cell
Cell: a = 7.328 Å, b = 11.340 Å, c = 11.522 Å, α = 104.74 °, β = 94.11 °, γ = 96.08 °
Si ×2 at 0.9587 0.2626 0.9299
Si ×2 at 0.0818 0.0345 0.7416
Si ×2 at 0.5942 0.3565 0.8548
Si ×2 at 0.4354 0.1407 0.6408
Si ×2 at 0.3346 0.3645 0.0562
Si ×2 at 0.7024 0.9422 0.6220
Si ×2 at 0.6246 0.8649 0.8587
Si ×2 at 0.2203 0.9097 0.9302
O ×2 at 0.4187 0.8784 0.8924
O ×2 at 0.6437 0.8783 0.7252
O ×2 at 0.3237 0.2680 0.1368
O ×2 at 0.7614 0.9708 0.9561
O ×2 at 0.1160 0.7946 0.9656
O ×2 at 0.8957 0.0646 0.1821
O ×2 at 0.5975 0.4995 0.8595
O ×2 at 0.3681 0.1502 0.5079
O ×2 at 0.8012 0.3254 0.8734
O ×2 at 0.2738 0.0666 0.6913
O ×2 at 0.4800 0.3240 0.9595
O ×2 at 0.6128 0.0682 0.6369
O ×2 at 0.4928 0.2773 0.7262
O ×2 at 0.1343 0.3638 0.9878
O ×2 at 0.9232 0.9747 0.6323
O ×2 at 0.0220 0.1575 0.8249
Volume 57.2 Å³ per formula unit, formation energy -913 kJ/mol

### SiO2
Space group P6_3mc (No. 186), 18 atoms in the conventional cell
Cell: a = 8.997 Å, c = 5.072 Å
Si ×6 at 0.8850 0.4425 0.2522
O ×6 at 0.7632 0.2368 0.2905
O ×6 at 0.5197 0.0394 0.9591
Volume 59.2 Å³ per formula unit, formation energy -907 kJ/mol

### SiO2
Space group C2 (No. 5), 108 atoms in the conventional cell
Cell: a = 9.835 Å, b = 10.111 Å, c = 20.895 Å, β = 103.60 °
Si ×4 at 0.3867 0.8533 0.8664
Si ×4 at 0.2866 0.8926 0.3871
Si ×4 at 0.4805 0.1020 0.3662
Si ×4 at 0.6013 0.6440 0.8867
Si ×4 at 0.2510 0.1162 0.6819
Si ×4 at 0.4330 0.3659 0.1820
Si ×4 at 0.6426 0.1436 0.1673
Si ×4 at 0.5265 0.3942 0.6668
Si ×2 at 0.5000 0.7460 0.0000
Si ×2 at 0.5000 0.9956 0.5000
O ×4 at 0.4009 0.8376 0.9448
O ×4 at 0.3710 0.9044 0.4631
O ×4 at 0.5446 0.0871 0.4447
O ×4 at 0.5930 0.6551 0.9628
O ×4 at 0.2287 0.8220 0.8273
O ×4 at 0.3021 0.7459 0.3606
O ×4 at 0.4224 0.2495 0.3493
O ×4 at 0.2579 0.1776 0.8812
O ×4 at 0.8775 0.9269 0.6181
O ×4 at 0.5731 0.9997 0.1505
O ×4 at 0.9416 0.9961 0.1393
O ×4 at 0.4025 0.0713 0.6729
O ×4 at 0.4918 0.7493 0.8448
O ×4 at 0.3540 0.9977 0.3449
O ×4 at 0.1396 0.0010 0.6572
O ×4 at 0.5202 0.2506 0.1577
O ×4 at 0.2620 0.1449 0.7586
O ×4 at 0.4978 0.3951 0.2588
Volume 56.1 Å³ per formula unit, formation energy -908 kJ/mol

### SmSiO3
Space group Pm-3m (No. 221), 5 atoms in the conventional cell
Cell: a = 3.650 Å
Sm ×1 at 0.0000 0.0000 0.0000
Si ×1 at 0.5000 0.5000 0.5000
O ×3 at 0.5000 0.5000 0.0000
Volume 48.6 Å³ per formula unit, formation energy -1481 kJ/mol

### Sm2Si2O7
Space group P2_1/c (No. 14), 44 atoms in the conventional cell
Cell: a = 6.573 Å, b = 6.654 Å, c = 12.597 Å, β = 108.19 °
Sm ×4 at 0.3556 0.3186 0.1563
Sm ×4 at 0.0286 0.1063 0.8613
Si ×4 at 0.7928 0.4252 0.1085
Si ×4 at 0.6028 0.1737 0.9147
O ×4 at 0.8389 0.6089 0.0377
O ×4 at 0.7013 0.3280 0.8449
O ×4 at 0.3751 0.0850 0.8420
O ×4 at 0.7077 0.4948 0.2103
O ×4 at 0.5942 0.2145 0.5301
O ×4 at 0.7761 0.5102 0.4509
O ×4 at 0.9980 0.2206 0.6656
Volume 130.8 Å³ per formula unit, formation energy -3783 kJ/mol